# Coordination of Zn by S alone, 604 crystal sites (calculated)

neighbours  share
4           93%
6           5%
other       2%

# Bond lengths by coordination number

| bond | neighbours | average length, median (Å) | average length, middle 80% (Å) | crystals | example |
| --- | --- | --- | --- | --- | --- |
| Zn–S | 4 | 2.35 | 2.32–2.37 | 217 | Rb2Zn3S4 |
| Cd–S | 4 | 2.52 | 2.49–2.60 | 102 | CdH2C4N4S6 |
| Hg–S | 4 | 2.56 | 2.53–2.61 | 59 | Hg2MnC6N6S6 |